Crystal structures (calculated, ±3 kJ/mol per atom)

### MgFe8O14F2
Space group P1 (No. 1), 25 atoms in the conventional cell
Cell: a = 4.919 Å, b = 4.986 Å, c = 11.226 Å, α = 88.84 °, β = 89.53 °, γ = 83.62 °
Mg ×1 at 0.4758 0.0502 0.7477
Fe ×1 at 0.9741 0.9986 0.9982
Fe ×1 at 0.9902 0.9959 0.7512
Fe ×1 at 0.9677 0.0342 0.4979
Fe ×1 at 0.9907 0.9822 0.2505
Fe ×1 at 0.5283 0.5487 0.8820
Fe ×1 at 0.4334 0.4179 0.3688
Fe ×1 at 0.5461 0.5569 0.1297
Fe ×1 at 0.5689 0.5648 0.6193
O ×1 at 0.7697 0.8527 0.8662
O ×1 at 0.8107 0.8610 0.3912
O ×1 at 0.8044 0.8195 0.1244
O ×1 at 0.7736 0.8675 0.6309
O ×1 at 0.6997 0.3456 0.0004
O ×1 at 0.6942 0.3447 0.7562
O ×1 at 0.6839 0.3372 0.4980
O ×1 at 0.6879 0.3157 0.2415
O ×1 at 0.3162 0.6980 0.0010
O ×1 at 0.3164 0.6958 0.7536
O ×1 at 0.3075 0.6853 0.2468
O ×1 at 0.1720 0.1517 0.8624
O ×1 at 0.1686 0.1480 0.6293
O ×1 at 0.1776 0.1694 0.3788
F ×1 at 0.2750 0.6785 0.5034
F ×1 at 0.1733 0.1715 0.1207
Volume 273.5 Å³ per formula unit, formation energy −3843 kJ/mol

### MgFe6O10F2
Space group P1 (No. 1), 19 atoms in the conventional cell
Cell: a = 5.027 Å, b = 5.543 Å, c = 7.396 Å, α = 80.88 °, β = 89.70 °, γ = 88.66 °
Mg ×1 at 0.0040 0.3240 0.1694
Fe ×1 at 0.5321 0.8516 0.6807
Fe ×1 at 0.4829 0.4511 0.9782
Fe ×1 at 0.5225 0.1996 0.3575
Fe ×1 at 0.9845 0.3297 0.6774
Fe ×1 at 0.9290 0.7021 0.3521
Fe ×1 at 0.0337 0.9309 0.9671
O ×1 at 0.8430 0.3648 0.4270
O ×1 at 0.8212 0.0269 0.7632
O ×1 at 0.8608 0.6694 0.1069
O ×1 at 0.6645 0.1804 0.1261
O ×1 at 0.6838 0.5371 0.7541
O ×1 at 0.6555 0.8813 0.4423
O ×1 at 0.3381 0.1393 0.5778
O ×1 at 0.3385 0.4564 0.2444
O ×1 at 0.3425 0.7837 0.8936
O ×1 at 0.1627 0.2814 0.9207
F ×1 at 0.1507 0.9846 0.2424
F ×1 at 0.1637 0.6439 0.5690
Volume 203.4 Å³ per formula unit, formation energy −3234 kJ/mol